# Crystal structures (calculated, ±0.7 kcal/mol per atom)

### Eu2HoTaO6
Space group Fm-3m (No. 225), 40 atoms in the conventional cell
Cell: a = 8.300 Å
Eu ×8; neighbours 12 O at 2.94 Å
Ho ×4; neighbours 6 O at 2.18 Å
Ta ×4; neighbours 6 O at 1.97 Å
O ×24; neighbours 1 Ta at 1.97 Å, 1 Ho at 2.18 Å, 4 Eu at 2.94 Å
Volume 143.0 Å³ per formula unit, formation energy -792 kcal/mol
Same arrangement of atoms: K2LiTlCl6, K2CuErCl6, K2CuNdBr6, Ba2BiWO6

### EuHo2Se4
Space group Pnma (No. 62), 28 atoms in the conventional cell
Cell: a = 12.356 Å, b = 4.107 Å, c = 14.788 Å
Eu ×4; neighbours 8 Se at 3.17–3.41 Å
Ho ×4; neighbours 6 Se at 2.77–2.86 Å
Ho ×4; neighbours 6 Se at 2.80–2.85 Å
Se ×4; neighbours 3 Ho at 2.83–2.85 Å, 2 Eu at 3.17 Å
Se ×4; neighbours 3 Ho at 2.85 Å, 2 Eu at 3.17 Å
Se ×4; neighbours 3 Ho at 2.77–2.80 Å, 2 Eu at 3.37–3.41 Å
Se ×4; neighbours 3 Ho at 2.81–2.85 Å, 2 Eu at 3.19 Å
Volume 187.6 Å³ per formula unit, formation energy -364 kcal/mol

### EuI2
Space group P2_1/c (No. 14), 12 atoms in the conventional cell
Cell: a = 7.596 Å, b = 8.177 Å, c = 7.834 Å, β = 98.56 °
Eu ×4; neighbours 7 I at 3.24–3.37 Å
I ×4; neighbours 4 Eu at 3.32–3.37 Å
I ×4; neighbours 3 Eu at 3.24–3.34 Å
Volume 120.3 Å³ per formula unit, formation energy -133 kcal/mol

### KEu2I5
Space group P2_1/c (No. 14), 32 atoms in the conventional cell
Cell: a = 9.824 Å, b = 8.831 Å, c = 14.147 Å, β = 90.00 °
K ×4; neighbours 8 I at 3.51–3.97 Å
Eu ×4; neighbours 8 I at 3.35–3.49 Å
Eu ×4; neighbours 7 I at 3.20–3.40 Å
I ×4; neighbours 3 Eu at 3.33–3.42 Å, 2 K at 3.61–3.66 Å
I ×4; neighbours 3 Eu at 3.31–3.49 Å, 2 K at 3.69–3.97 Å
I ×4; neighbours 3 Eu at 3.35–3.40 Å, 2 K at 3.66–3.71 Å
I ×4; neighbours 4 Eu at 3.26–3.42 Å
I ×4; neighbours 2 Eu at 3.20–3.30 Å, 2 K at 3.51–3.57 Å
Volume 306.8 Å³ per formula unit, formation energy -347 kcal/mol

### Eu2I2O
Space group Ibam (No. 72), 20 atoms in the conventional cell
Cell: a = 7.252 Å, b = 12.910 Å, c = 6.401 Å
Eu ×8; neighbours 2 O at 2.36 Å, 6 I at 3.34–3.87 Å
I ×8; neighbours 6 Eu at 3.34–3.87 Å
O ×4; neighbours 4 Eu at 2.36 Å
Volume 149.8 Å³ per formula unit, formation energy -282 kcal/mol

### EuIO
Space group P4/nmm (No. 129), 6 atoms in the conventional cell
Cell: a = 3.968 Å, c = 9.171 Å
Eu ×2; neighbours 4 O at 2.28 Å, 5 I at 3.37–4.12 Å
I ×2; neighbours 5 Eu at 3.37–4.12 Å
O ×2; neighbours 4 Eu at 2.28 Å
Volume 72.2 Å³ per formula unit, formation energy -187 kcal/mol
Same arrangement of atoms: NdIO, TmIO

### EuI3O9
Space group P2_1/c (No. 14), 52 atoms in the conventional cell
Cell: a = 8.746 Å, b = 5.876 Å, c = 16.534 Å, β = 114.72 °
Eu ×4; neighbours 9 O at 2.35–2.86 Å
I ×4; neighbours 4 O at 1.81–2.35 Å, 1 I at 3.33 Å
I ×4; neighbours 3 O at 1.81–1.82 Å
I ×4; neighbours 3 O at 1.81 Å
O ×4; neighbours 1 I at 1.84 Å, 2 Eu at 2.35–2.61 Å
O ×4; neighbours 1 I at 1.81 Å, 2 Eu at 2.42–2.86 Å
O ×4; neighbours 1 I at 1.82 Å, 1 Eu at 2.41 Å
O ×4; neighbours 1 I at 1.81 Å, 1 Eu at 2.45 Å
O ×4; neighbours 1 I at 1.82 Å, 1 Eu at 2.41 Å
O ×4; neighbours 1 I at 1.81 Å, 1 Eu at 2.46 Å
O ×4; neighbours 1 I at 1.81 Å
O ×4; neighbours 2 I at 1.83–2.35 Å
O ×4; neighbours 1 I at 1.81 Å, 1 Eu at 2.42 Å
Volume 192.9 Å³ per formula unit, formation energy -308 kcal/mol

### Eu2PI
Space group R-3m (No. 166), 12 atoms in the conventional cell
Cell: a = 4.408 Å, c = 23.019 Å
Eu ×6; neighbours 3 P at 2.97 Å, 3 I at 3.44 Å
P ×3; neighbours 6 Eu at 2.97 Å
I ×3; neighbours 6 Eu at 3.44 Å
Volume 129.1 Å³ per formula unit, formation energy -153 kcal/mol
Same arrangement of atoms: RbPrO2, RbSmO2, KNdO2